## Lowest-energy products of mixtures of solids, 0 K (calculated, machine-learned potential)

Er2Te3 + Pb: no products of lower energy found

Na2S + ReS2: no products of lower energy found

SnF4 + MgF2 ⟶ MgSnF6
Formation energies (kcal/mol): SnF4 -298; MgF2 -269; MgSnF6 -585.
ΔE = 1×(-585) − 1×(-298) − 1×(-269) = -18 ± 1.3 kcal/mol

SbI3 + CoI2: no products of lower energy found

3 GeS2 + 4 Ho ⟶ 3 Ge + 2 Ho2S3
Formation energies (kcal/mol): GeS2 -30.49; Ho 0.00; Ge 0.00; Ho2S3 -276.01.
ΔE = 3×(0.00) + 2×(-276.01) − 3×(-30.49) − 4×(0.00) ≈ -461 ± 10 kcal/mol

EuF2 + Ba ⟶ Eu + BaF2   -0.09 ± 0.08 eV
MgO + HgO: no products of lower energy found
2 CuS + Lu2S3 ⟶ S + 2 CuLuS2   -0.06 ± 0.3 eV
IrF4 + RhF3: no products of lower energy found
RuF4 + CeF4: no products of lower energy found
ZrCl4 + CrCl3: no products of lower energy found
YF3 + Hg2F2: no products of lower energy found
MnF4 + HoF3: no products of lower energy found
Er2O3 + HgO: no products of lower energy found
BCl3 + TlCl: no products of lower energy found

IrBr3 + MgBr2: no products of lower energy found
Sc2S3 + Er2S3 -> 2 ErScS3   -3 ± 5 kcal/mol
NiCl2 + Pb -> Ni + PbCl2   -11 ± 1.8 kcal/mol
HBr + CuBr2: no products of lower energy found
LuBr3 + Ce -> Lu + CeBr3   -23 ± 2 kcal/mol
3 MgI2 + 2 Er -> 3 Mg + 2 ErI3   -14 ± 5 kcal/mol